Relaxed crystal structures (calculated, from a machine-learned potential, ±4 kJ/mol per atom)

CuY2TiO6
Space group P-6m2 (No. 187), 10 atoms in the conventional cell
Cell: a = 3.627 Å, c = 11.036 Å
Y ×2; neighbours 8 O at 2.16–3.09 Å
Ti ×1; neighbours 5 O at 1.82–2.09 Å
Cu ×1; neighbours 5 O at 1.89–2.09 Å
O ×2; neighbours 1 Ti at 1.82 Å, 3 Y at 2.45 Å
O ×2; neighbours 1 Cu at 1.89 Å, 3 Y at 2.16 Å
O ×1; neighbours 3 Ti at 2.09 Å, 2 Y at 3.09 Å
O ×1; neighbours 3 Cu at 2.09 Å, 2 Y at 2.43 Å
Volume 125.8 Å³ per formula unit, formation energy -2900 kJ/mol

ZnCu2Ti2O8
Space group P2_1/c (No. 14), 52 atoms in the conventional cell
Cell: a = 6.075 Å, b = 8.476 Å, c = 11.958 Å, β = 96.84 °
Ti ×4; neighbours 5 O at 1.74–2.21 Å
Ti ×4; neighbours 6 O at 1.84–2.28 Å
Zn ×4; neighbours 5 O at 1.96–2.13 Å
Cu ×4; neighbours 4 O at 1.79–1.84 Å
Cu ×4; neighbours 5 O at 1.81–2.43 Å
O ×4; neighbours 1 Cu at 1.84 Å, 1 Ti at 1.86 Å, 1 Zn at 1.96 Å
O ×4; neighbours 1 Ti at 1.74 Å, 1 Cu at 1.81 Å
O ×4; neighbours 1 Cu at 1.82 Å, 2 Ti at 1.96–2.28 Å, 1 Zn at 2.04 Å
O ×4; neighbours 1 Cu at 1.81 Å, 1 Ti at 1.87 Å, 1 Zn at 2.01 Å
O ×4; neighbours 2 Cu at 1.79–2.43 Å, 1 Ti at 1.84 Å
O ×4; neighbours 2 Cu at 1.84 Å, 2 Ti at 2.12–2.21 Å
O ×4; neighbours 2 Ti at 1.87–1.92 Å, 1 Zn at 2.00 Å
O ×4; neighbours 1 Cu at 1.82 Å, 1 Ti at 1.87 Å, 1 Zn at 2.13 Å
Volume 152.9 Å³ per formula unit, formation energy -2397 kJ/mol

CuZrTiO5
Space group P2_12_12_1 (No. 19), 32 atoms in the conventional cell
Cell: a = 3.577 Å, b = 6.682 Å, c = 14.616 Å
Zr ×4; neighbours 8 O at 2.09–2.84 Å
Ti ×4; neighbours 6 O at 1.84–2.19 Å
Cu ×4; neighbours 4 O at 1.92–2.00 Å
O ×4; neighbours 2 Cu at 1.92 Å, 2 Zr at 2.23–2.25 Å
O ×4; neighbours 1 Ti at 1.84 Å, 1 Cu at 2.00 Å, 1 Zr at 2.14 Å
O ×4; neighbours 3 Zr at 2.16–2.19 Å, 1 Ti at 2.19 Å
O ×4; neighbours 3 Ti at 1.87–2.12 Å, 1 Zr at 2.84 Å
O ×4; neighbours 1 Ti at 1.84 Å, 1 Cu at 1.99 Å, 1 Zr at 2.09 Å
Volume 87.3 Å³ per formula unit, formation energy -2197 kJ/mol

TlCuO3
Space group R3 (No. 146), 15 atoms in the conventional cell
Cell: a = 5.173 Å, c = 7.354 Å
Tl ×3; neighbours 9 O at 2.25–3.07 Å
Cu ×3; neighbours 6 O at 1.96–2.00 Å
O ×9; neighbours 2 Cu at 1.96–2.00 Å, 3 Tl at 2.25–3.07 Å
Volume 56.8 Å³ per formula unit, formation energy -207 kJ/mol

TlCuO2
Space group P6_3/mmc (No. 194), 8 atoms in the conventional cell
Cell: a = 3.424 Å, c = 11.669 Å
Tl ×2; neighbours 6 O at 2.26 Å
Cu ×2; neighbours 2 O at 1.83 Å
O ×4; neighbours 1 Cu at 1.83 Å, 3 Tl at 2.26 Å
Volume 59.2 Å³ per formula unit, formation energy -286 kJ/mol

TlCuO2
Space group P2_1/m (No. 11), 8 atoms in the conventional cell
Cell: a = 5.559 Å, b = 5.348 Å, c = 5.622 Å, β = 117.84 °
Tl ×2; neighbours 4 O at 2.58 Å
Cu ×2; neighbours 4 O at 1.82 Å
O ×4; neighbours 2 Cu at 1.82 Å, 2 Tl at 2.58 Å
Volume 73.9 Å³ per formula unit, formation energy -231 kJ/mol

Cu2Tm2O5
Space group Pna2_1 (No. 33), 36 atoms in the conventional cell
Cell: a = 10.717 Å, b = 3.436 Å, c = 12.358 Å
Tm ×4; neighbours 6 O at 2.19–2.26 Å
Tm ×4; neighbours 6 O at 2.19–2.27 Å
Cu ×4; neighbours 4 O at 1.93–1.99 Å
Cu ×4; neighbours 4 O at 1.93–1.99 Å
O ×4; neighbours 1 Cu at 1.97 Å, 3 Tm at 2.19–2.27 Å
O ×4; neighbours 2 Cu at 1.93–1.99 Å, 2 Tm at 2.25 Å
O ×4; neighbours 2 Cu at 1.97 Å, 2 Tm at 2.24 Å
O ×4; neighbours 2 Cu at 1.93–1.99 Å, 2 Tm at 2.24–2.26 Å
O ×4; neighbours 1 Cu at 1.97 Å, 3 Tm at 2.19–2.25 Å
Volume 113.8 Å³ per formula unit, formation energy -2220 kJ/mol

CuU3O10
Space group P-1 (No. 2), 14 atoms in the conventional cell
Cell: a = 5.580 Å, b = 5.612 Å, c = 7.560 Å, α = 70.94 °, β = 70.06 °, γ = 70.60 °
U ×1; neighbours 6 O at 1.97–2.30 Å
U ×2; neighbours 7 O at 1.80–2.53 Å
Cu ×1; neighbours 6 O at 1.95–2.39 Å
O ×2; neighbours 2 U at 1.88–2.30 Å
O ×2; neighbours 1 Cu at 1.95 Å, 2 U at 1.97–2.44 Å
O ×2; neighbours 1 U at 1.80 Å, 1 Cu at 2.39 Å
O ×2; neighbours 1 Cu at 1.98 Å, 2 U at 2.14–2.25 Å
O ×2; neighbours 3 U at 1.97–2.53 Å
Volume 203.7 Å³ per formula unit, formation energy -3917 kJ/mol